Relaxed crystal structures (computed, from a machine-learned potential, ±0.03 eV per atom)

### Ni3Cr2SbP6O24
Space group P1 (No. 1), 36 atoms in the conventional cell
Cell: a = 8.189 Å, b = 8.235 Å, c = 8.281 Å, α = 61.80 °, β = 62.23 °, γ = 62.18 °
Cr ×1 at 0.0039 0.0041 0.0060; neighbours 6 O at 1.96–2.13 Å
Cr ×1 at 0.5018 0.4995 0.4980; neighbours 6 O at 1.99–2.06 Å
Ni ×1 at 0.1477 0.1431 0.1433; neighbours 6 O at 1.93–2.11 Å
Ni ×1 at 0.3561 0.3589 0.3575; neighbours 6 O at 1.95–2.10 Å
Ni ×1 at 0.6391 0.6418 0.6408; neighbours 6 O at 1.86–2.04 Å
Sb ×1 at 0.8550 0.8562 0.8566; neighbours 6 O at 1.89–2.01 Å
P ×1 at 0.4483 0.7450 0.0499; neighbours 4 O at 1.48–1.56 Å
P ×1 at 0.5453 0.2583 0.9510; neighbours 4 O at 1.47–1.63 Å
P ×1 at 0.9518 0.5412 0.2546; neighbours 4 O at 1.48–1.64 Å
P ×1 at 0.2575 0.9522 0.5450; neighbours 4 O at 1.47–1.63 Å
P ×1 at 0.7452 0.0449 0.4504; neighbours 4 O at 1.49–1.56 Å
P ×1 at 0.0433 0.4508 0.7443; neighbours 4 O at 1.49–1.55 Å
O ×1 at 0.3163 0.1068 0.5240; neighbours 1 P at 1.47 Å, 1 Ni at 1.96 Å
O ×1 at 0.5225 0.3124 0.1081; neighbours 1 P at 1.47 Å, 1 Ni at 1.98 Å
O ×1 at 0.9003 0.0593 0.2499; neighbours 1 P at 1.54 Å, 1 Cr at 1.98 Å, 1 Ni at 2.10 Å
O ×1 at 0.1035 0.5222 0.3174; neighbours 1 P at 1.48 Å, 1 Ni at 1.95 Å
O ×1 at 0.8308 0.9996 0.6056; neighbours 1 P at 1.56 Å, 1 Sb at 1.90 Å
O ×1 at 0.5964 0.2473 0.4475; neighbours 1 P at 1.54 Å, 1 Cr at 2.03 Å, 1 Ni at 2.08 Å
O ×1 at 0.0572 0.2494 0.9011; neighbours 1 P at 1.54 Å, 1 Cr at 1.96 Å, 1 Ni at 2.11 Å
O ×1 at 0.2462 0.4483 0.5975; neighbours 1 P at 1.53 Å, 1 Cr at 2.03 Å, 1 Ni at 2.10 Å
O ×1 at 0.3978 0.1870 0.9732; neighbours 1 P at 1.48 Å, 1 Ni at 1.96 Å
O ×1 at 0.4449 0.5968 0.2527; neighbours 1 P at 1.54 Å, 1 Cr at 2.00 Å, 1 Ni at 2.06 Å
O ×1 at 0.7605 0.0955 0.9249; neighbours 1 P at 1.63 Å, 1 Sb at 2.01 Å, 1 Cr at 2.09 Å
O ×1 at 0.9897 0.3945 0.1760; neighbours 1 P at 1.48 Å, 1 Ni at 1.93 Å
O ×1 at 0.9951 0.6068 0.8290; neighbours 1 P at 1.55 Å, 1 Sb at 1.89 Å
O ×1 at 0.2469 0.9023 0.0634; neighbours 1 P at 1.54 Å, 1 Cr at 1.96 Å, 1 Ni at 2.07 Å
O ×1 at 0.5716 0.4133 0.7416; neighbours 1 P at 1.58 Å, 1 Ni at 1.90 Å, 1 Cr at 2.06 Å
O ×1 at 0.6034 0.8322 0.0060; neighbours 1 P at 1.56 Å, 1 Sb at 1.89 Å
O ×1 at 0.7419 0.5675 0.3999; neighbours 1 P at 1.56 Å, 1 Cr at 1.99 Å, 1 Ni at 2.04 Å
O ×1 at 0.9297 0.7581 0.0910; neighbours 1 P at 1.64 Å, 1 Sb at 1.99 Å, 1 Cr at 2.09 Å
O ×1 at 0.4113 0.7419 0.5712; neighbours 1 P at 1.58 Å, 1 Ni at 1.90 Å, 1 Cr at 2.06 Å
O ×1 at 0.1861 0.9795 0.3964; neighbours 1 P at 1.48 Å, 1 Ni at 1.96 Å
O ×1 at 0.8853 0.5002 0.6706; neighbours 1 P at 1.49 Å, 1 Ni at 1.87 Å
O ×1 at 0.0948 0.9265 0.7582; neighbours 1 P at 1.63 Å, 1 Sb at 1.99 Å, 1 Cr at 2.13 Å
O ×1 at 0.4999 0.6714 0.8953; neighbours 1 P at 1.48 Å, 1 Ni at 1.95 Å
O ×1 at 0.6728 0.8854 0.5017; neighbours 1 P at 1.49 Å, 1 Ni at 1.86 Å
Volume 413.1 Å³ per formula unit, formation energy -74.73 eV per formula unit

### Li7Ni2P7O24
Space group Pc (No. 7), 80 atoms in the conventional cell
Cell: a = 14.353 Å, b = 4.798 Å, c = 12.647 Å, β = 104.59 °
Li ×2 at 0.9370 0.7252 0.5014; neighbours 4 O at 2.01–2.25 Å
Li ×2 at 0.8522 0.8251 0.1101; neighbours 4 O at 1.94–2.48 Å
Li ×2 at 0.6407 0.1851 0.3927; neighbours 5 O at 1.92–2.37 Å
Li ×2 at 0.5307 0.7009 0.3174; neighbours 5 O at 2.03–2.25 Å
Li ×2 at 0.3656 0.1759 0.0944; neighbours 3 O at 1.82–2.10 Å
Li ×2 at 0.1377 0.8264 0.4005; neighbours 4 O at 1.93–2.05 Å
Li ×2 at 0.0738 0.6664 0.9896; neighbours 5 O at 1.93–2.45 Å
Ni ×2 at 0.7157 0.6054 0.2717; neighbours 6 O at 1.84–2.31 Å
Ni ×2 at 0.2870 0.6596 0.2309; neighbours 6 O at 1.82–2.18 Å
P ×2 at 0.9891 0.4040 0.2348; neighbours 4 O at 1.48–1.60 Å
P ×2 at 0.8626 0.1034 0.3438; neighbours 4 O at 1.49–1.59 Å
P ×2 at 0.7219 0.3317 0.0367; neighbours 4 O at 1.50–1.61 Å
P ×2 at 0.5907 0.1255 0.1639; neighbours 4 O at 1.46–1.57 Å
P ×2 at 0.4088 0.1729 0.3362; neighbours 4 O at 1.49–1.57 Å
P ×2 at 0.2722 0.3742 0.4604; neighbours 4 O at 1.50–1.63 Å
P ×2 at 0.1424 0.1565 0.1563; neighbours 4 O at 1.50–1.61 Å
O ×2 at 0.9573 0.5585 0.1297; neighbours 1 P at 1.49 Å, 2 Li at 1.94–2.08 Å
O ×2 at 0.9005 0.2105 0.2432; neighbours 2 P at 1.59 Å, 1 Li at 2.48 Å
O ×2 at 0.9435 0.1141 0.4445; neighbours 1 P at 1.49 Å, 2 Li at 2.01–2.10 Å
O ×2 at 0.8314 0.8031 0.3116; neighbours 1 P at 1.53 Å, 1 Ni at 1.87 Å
O ×2 at 0.8068 0.1618 0.0261; neighbours 1 P at 1.50 Å, 2 Li at 1.95–2.04 Å
O ×2 at 0.7767 0.2873 0.3455; neighbours 1 P at 1.52 Å, 1 Ni at 1.89 Å, 1 Li at 2.23 Å
O ×2 at 0.7440 0.5717 0.1179; neighbours 1 P at 1.52 Å, 1 Li at 1.99 Å, 1 Ni at 2.09 Å
O ×2 at 0.6581 0.1118 0.0836; neighbours 2 P at 1.57–1.61 Å
O ×2 at 0.6349 0.9153 0.2545; neighbours 1 P at 1.54 Å, 1 Ni at 1.86 Å, 2 Li at 2.13–2.16 Å
O ×2 at 0.6587 0.5808 0.4263; neighbours 1 P at 1.52 Å, 2 Li at 1.95–2.08 Å, 1 Ni at 2.31 Å
O ×2 at 0.6018 0.4136 0.2213; neighbours 1 P at 1.55 Å, 1 Ni at 1.84 Å, 2 Li at 2.25–2.37 Å
O ×2 at 0.4899 0.0751 0.1074; neighbours 1 P at 1.46 Å, 1 Li at 1.82 Å
O ×2 at 0.5098 0.0773 0.3814; neighbours 1 P at 1.49 Å, 2 Li at 1.92–2.03 Å
O ×2 at 0.4063 0.4733 0.2916; neighbours 1 P at 1.54 Å, 1 Ni at 1.91 Å, 1 Li at 2.05 Å
O ×2 at 0.3157 0.5566 0.0804; neighbours 1 P at 1.52 Å, 1 Li at 1.95 Å, 1 Ni at 2.11 Å
O ×2 at 0.3582 0.9824 0.2407; neighbours 1 P at 1.54 Å, 1 Ni at 1.84 Å, 1 Li at 2.10 Å
O ×2 at 0.3530 0.1761 0.4281; neighbours 2 P at 1.57–1.63 Å
O ×2 at 0.2635 0.6438 0.3947; neighbours 1 P at 1.53 Å, 1 Li at 2.03 Å, 1 Ni at 2.18 Å
O ×2 at 0.2214 0.3324 0.2248; neighbours 1 P at 1.50 Å, 1 Ni at 1.82 Å
O ×2 at 0.1836 0.1979 0.4423; neighbours 1 P at 1.50 Å, 2 Li at 1.93 Å
O ×2 at 0.1711 0.8489 0.1634; neighbours 1 P at 1.53 Å, 1 Ni at 1.90 Å, 1 Li at 2.45 Å
O ×2 at 0.0990 0.2602 0.0426; neighbours 1 P at 1.50 Å, 3 Li at 2.05–2.25 Å
O ×2 at 0.0580 0.1556 0.2192; neighbours 2 P at 1.59 Å
O ×2 at 0.0285 0.5582 0.3376; neighbours 1 P at 1.48 Å, 2 Li at 2.03–2.16 Å
Volume 421.5 Å³ per formula unit, formation energy -93.19 eV per formula unit

### Sr3LaMn2Ti2O12
Space group P1 (No. 1), 20 atoms in the conventional cell
Cell: a = 5.406 Å, b = 5.505 Å, c = 9.414 Å, α = 89.08 °, β = 73.34 °, γ = 60.64 °
Sr ×1 at 0.2488 0.3782 0.1265; neighbours 12 O at 2.57–2.94 Å
Sr ×1 at 0.7536 0.6256 0.8715; neighbours 12 O at 2.57–2.94 Å
Sr ×1 at 0.7493 0.1229 0.3767; neighbours 12 O at 2.57–2.95 Å
La ×1 at 0.2536 0.8706 0.6218; neighbours 12 O at 2.50–3.01 Å
Ti ×1 at 0.0051 0.0017 0.9964; neighbours 6 O at 1.86–2.03 Å
Ti ×1 at 0.5044 0.7483 0.2473; neighbours 6 O at 1.90–2.00 Å
Mn ×1 at 0.0037 0.4939 0.5002; neighbours 6 O at 1.87–1.96 Å
Mn ×1 at 0.5019 0.2508 0.7493; neighbours 6 O at 1.89–2.11 Å
O ×1 at 0.2268 0.3368 0.6358; neighbours 2 Mn at 1.91–1.94 Å, 2 La at 2.50–3.01 Å, 2 Sr at 2.62–2.86 Å
O ×1 at 0.7080 0.4023 0.6105; neighbours 2 Mn at 1.92 Å, 2 La at 2.52–3.00 Å, 2 Sr at 2.60–2.89 Å
O ×1 at 0.7816 0.8470 0.6192; neighbours 2 Mn at 1.87–2.11 Å, 2 La at 2.63–2.79 Å, 2 Sr at 2.65–2.72 Å
O ×1 at 0.2194 0.8660 0.1405; neighbours 2 Ti at 1.92–1.94 Å, 4 Sr at 2.60–2.94 Å
O ×1 at 0.7132 0.9025 0.1177; neighbours 2 Ti at 1.90–1.97 Å, 4 Sr at 2.57–2.94 Å
O ×1 at 0.7477 0.3869 0.1244; neighbours 2 Ti at 1.91–2.03 Å, 4 Sr at 2.69–2.76 Å
O ×1 at 0.7783 0.1480 0.8566; neighbours 1 Mn at 1.89 Å, 1 Ti at 1.95 Å, 3 Sr at 2.57–2.94 Å, 1 La at 2.61 Å
O ×1 at 0.7748 0.6374 0.3675; neighbours 1 Mn at 1.90 Å, 1 Ti at 1.96 Å, 3 Sr at 2.61–2.90 Å, 1 La at 2.83 Å
O ×1 at 0.2806 0.5984 0.3927; neighbours 1 Mn at 1.89 Å, 1 Ti at 2.00 Å, 3 Sr at 2.57–2.95 Å, 1 La at 2.57 Å
O ×1 at 0.2813 0.1142 0.8866; neighbours 1 Mn at 1.90 Å, 1 Ti at 1.92 Å, 3 Sr at 2.62–2.90 Å, 1 La at 2.92 Å
O ×1 at 0.2400 0.1153 0.3841; neighbours 1 Mn at 1.96 Å, 1 Ti at 2.00 Å, 1 La at 2.59 Å, 3 Sr at 2.65–2.80 Å
O ×1 at 0.2279 0.6531 0.8747; neighbours 1 Ti at 1.86 Å, 1 Mn at 2.09 Å, 1 La at 2.65 Å, 3 Sr at 2.65–2.79 Å
Volume 231.3 Å³ per formula unit, formation energy -62.64 eV per formula unit